Crystal structure (calculated, from a machine-learned potential, ±0.7 kcal/mol per atom)

### Nd2TeO2
Space group I4/mmm (No. 139), 10 atoms in the conventional cell
Cell: a = 4.001 Å, c = 12.670 Å
Nd ×4 at 0.5000 0.5000 0.1583; neighbours 4 O at 2.31 Å, 4 Te at 3.47 Å
Te ×2 at 0.5000 0.5000 0.5000; neighbours 8 Nd at 3.47 Å
O ×4 at 0.0000 0.5000 0.2500; neighbours 4 Nd at 2.31 Å
Volume 101.4 Å³ per formula unit, formation energy -376 kcal/mol
Same arrangement of atoms: Y2SeO2